## Polymorphs of CuAsO3 (computed, ±7 meV/atom)

a) R-3, 52.0 Å³ per formula unit, energy above the lowest 0 meV/atom; a = 4.869 Å, c = 15.200 Å
   Cu (0.333, 0.667, 0.795): 3 O at 2.07 Å
   As (0.667, 0.333, 0.669): 6 O at 1.82–1.84 Å, 3 As at 2.81 Å
   O (0.717, 0.671, 0.734): 2 As at 1.82–1.84 Å, 1 Cu at 2.07 Å
b) Pmma, 62.3 Å³ per formula unit, energy above the lowest 110 meV/atom; a = 8.297 Å, b = 3.220 Å, c = 4.662 Å
   Cu (0.000, 0.000, 0.000): 4 O at 2.02 Å
   As (0.250, 0.500, 0.564): 4 O at 1.71–1.82 Å
   O (0.750, 0.000, 0.617): 2 As at 1.82 Å
   O (0.413, 0.500, 0.790): 1 As at 1.71 Å, 2 Cu at 2.02 Å


## Lowest-energy products of mixtures of solids, 0 K

AsF5 + AlF3: no products of lower energy found

CrI3 + LiI: no products of lower energy found

2 SiTe2 + MoTe2 ⟶ 6 Te + MoSi2
Formation energies (kcal/mol): SiTe2 2; MoTe2 -24; Te 0; MoSi2 -32.
ΔE = 6×(0) + 1×(-32) − 2×(2) − 1×(-24) = -12 ± 8 kcal/mol

Tm2Se3 + 2 Gd ⟶ Tm + 2 GdSe + TmSe
Formation energies (kcal/mol): Tm2Se3 -246; Gd 0; Tm 0; GdSe -95; TmSe -93.
ΔE = 1×(0) + 2×(-95) + 1×(-93) − 1×(-246) − 2×(0) = -37 ± 6 kcal/mol

YI3 + Sn: no products of lower energy found

PaCl5 + DyCl3: no products of lower energy found


AsF5 + Xe: no products of lower energy found
2 HgTe + Hf → 2 Hg + HfTe2   -2.16 ± 0.19 eV
SiS2 + Ce2S3 → Ce2SiS5   -0.41 ± 0.18 eV
4 CeSe2 + Ru → 2 Ce2Se3 + RuSe2   -0.60 ± 0.5 eV
CsI + Mn: no products of lower energy found
MnO2 + CO2: no products of lower energy found
3 GeS2 + 3 K2S → K2Ge2S5 + K4GeS4   -4.43 ± 0.4 eV
RbBr + Ba: no products of lower energy found